## Reactions of solids, 0 K (computed)

Zn3N2 + 2 LaF3 -> 3 ZnF2 + 2 LaN   610 ± 40 kJ/mol
4 KF + ZrCl4 -> 4 KCl + ZrF4   -406 ± 9 kJ/mol
3 Cs2Se + 2 NdI3 -> 6 CsI + Nd2Se3   -843 ± 50 kJ/mol
2 CsF + SrTe -> Cs2Te + SrF2   -86 ± 17 kJ/mol
2 KF + MgCl2 -> 2 KCl + MgF2   -221 ± 5 kJ/mol
Ag2Se + BeTe -> Ag2Te + BeSe   -87 ± 14 kJ/mol
3 Cs2Se + 2 LuCl3 -> 6 CsCl + Lu2Se3   -658 ± 50 kJ/mol
3 CdSe + 2 ScBr3 -> 3 CdBr2 + Sc2Se3   -8 ± 40 kJ/mol
4 ScI3 + 3 HfTe2 -> 2 Sc2Te3 + 3 HfI4   -5 ± 70 kJ/mol
2 LiI + BeS -> Li2S + BeI2   145 ± 13 kJ/mol